Relaxed crystal structures (calculated, machine-learned potential, ±0.03 eV/atom)

### Li5Fe3B4O12
Space group Pc (No. 7), 48 atoms in the conventional cell
Cell: a = 5.154 Å, b = 8.819 Å, c = 11.044 Å, β = 116.51 °
Li ×2 at 0.4909 0.7318 0.6510; neighbours 4 O at 1.87–2.27 Å
Li ×2 at 0.4501 0.4053 0.6118; neighbours 5 O at 1.97–2.42 Å
Li ×2 at 0.9212 0.7324 0.0884; neighbours 4 O at 1.91–2.09 Å
Li ×2 at 0.5543 0.9003 0.8918; neighbours 4 O at 1.95–2.02 Å
Li ×2 at 0.0256 0.2417 0.3483; neighbours 4 O at 1.91–2.04 Å
Fe ×2 at 0.9846 0.0616 0.1303; neighbours 5 O at 1.98–2.19 Å
Fe ×2 at 0.4898 0.2199 0.8414; neighbours 4 O at 1.95–2.01 Å
Fe ×2 at 0.0246 0.5687 0.3773; neighbours 5 O at 1.91–2.04 Å
B ×2 at 0.4621 0.0774 0.6228; neighbours 3 O at 1.37–1.40 Å
B ×2 at 0.9674 0.4160 0.1321; neighbours 3 O at 1.36–1.40 Å
B ×2 at 0.5443 0.5780 0.8792; neighbours 3 O at 1.35–1.40 Å
B ×2 at 0.0379 0.9167 0.3781; neighbours 3 O at 1.35–1.40 Å
O ×2 at 0.8087 0.0752 0.9099; neighbours 1 B at 1.38 Å, 2 Fe at 1.95–2.19 Å, 1 Li at 1.98 Å
O ×2 at 0.3085 0.4110 0.4062; neighbours 1 B at 1.38 Å, 1 Fe at 1.94 Å, 2 Li at 1.98–2.05 Å
O ×2 at 0.7025 0.7002 0.8792; neighbours 1 B at 1.35 Å, 4 Li at 1.91–2.27 Å
O ×2 at 0.1556 0.0392 0.3476; neighbours 1 B at 1.35 Å, 2 Li at 1.91–1.96 Å, 1 Fe at 2.16 Å
O ×2 at 0.6274 0.4352 0.8538; neighbours 1 B at 1.40 Å, 2 Fe at 1.95–2.01 Å, 1 Li at 2.42 Å
O ×2 at 0.1482 0.7724 0.3741; neighbours 1 B at 1.40 Å, 2 Fe at 1.91–1.95 Å
O ×2 at 0.3814 0.9353 0.6440; neighbours 1 B at 1.37 Å, 1 Li at 1.87 Å, 1 Fe at 1.98 Å
O ×2 at 0.8571 0.2797 0.1450; neighbours 1 B at 1.36 Å, 2 Li at 1.92–2.04 Å, 1 Fe at 2.06 Å
O ×2 at 0.8789 0.5477 0.1736; neighbours 1 B at 1.40 Å, 2 Li at 1.94–2.04 Å, 1 Fe at 2.04 Å
O ×2 at 0.3162 0.2039 0.6383; neighbours 1 B at 1.40 Å, 2 Li at 1.94–1.97 Å, 1 Fe at 2.01 Å
O ×2 at 0.1706 0.5724 0.5813; neighbours 1 B at 1.40 Å, 2 Li at 1.98–2.04 Å, 1 Fe at 2.03 Å
O ×2 at 0.6922 0.9005 0.0943; neighbours 1 B at 1.37 Å, 2 Li at 1.91–2.02 Å, 1 Fe at 1.98 Å
Volume 224.6 Å³ per formula unit, formation energy -2.318 eV/atom

### LiFe4B4O12
Space group P-1 (No. 2), 42 atoms in the conventional cell
Cell: a = 5.194 Å, b = 8.862 Å, c = 11.072 Å, α = 111.92 °, β = 102.14 °, γ = 90.78 °
Li ×2 at 0.5008 0.1538 0.6436; neighbours 4 O at 1.90–2.07 Å
Fe ×2 at 0.7454 0.7207 0.1293; neighbours 5 O at 1.87–2.09 Å
Fe ×2 at 0.5006 0.8100 0.6319; neighbours 5 O at 1.96–2.13 Å
Fe ×2 at 0.9745 0.3150 0.6120; neighbours 5 O at 1.82–2.07 Å
Fe ×2 at 0.2302 0.2258 0.1257; neighbours 5 O at 1.83–2.07 Å
B ×2 at 0.7243 0.0591 0.1241; neighbours 3 O at 1.34–1.40 Å
B ×2 at 0.4790 0.4768 0.6263; neighbours 3 O at 1.34–1.40 Å
B ×2 at 0.2342 0.5637 0.1344; neighbours 3 O at 1.35–1.38 Å
B ×2 at 0.9821 0.9842 0.6199; neighbours 3 O at 1.35–1.41 Å
O ×2 at 0.7191 0.9788 0.6139; neighbours 1 B at 1.35 Å, 1 Li at 1.90 Å, 1 Fe at 1.96 Å
O ×2 at 0.6344 0.6235 0.6808; neighbours 1 B at 1.37 Å, 2 Fe at 2.01 Å
O ×2 at 0.5973 0.3321 0.5777; neighbours 1 B at 1.40 Å, 2 Fe at 1.93–2.13 Å, 1 Li at 2.07 Å
O ×2 at 0.5829 0.3103 0.8356; neighbours 1 B at 1.35 Å, 1 Fe at 1.87 Å, 1 Li at 2.01 Å
O ×2 at 0.7278 0.5954 0.9381; neighbours 1 B at 1.38 Å, 2 Fe at 1.97–1.99 Å
O ×2 at 0.5112 0.9142 0.8351; neighbours 1 B at 1.38 Å, 2 Fe at 1.93–2.08 Å
O ×2 at 0.2168 0.4690 0.6175; neighbours 1 B at 1.34 Å, 1 Fe at 1.82 Å
O ×2 at 0.1351 0.1359 0.6656; neighbours 1 B at 1.41 Å, 1 Li at 1.98 Å, 2 Fe at 2.02–2.09 Å
O ×2 at 0.1124 0.8469 0.5767; neighbours 1 B at 1.38 Å, 2 Fe at 1.99–2.05 Å
O ×2 at 0.1124 0.8186 0.8695; neighbours 1 B at 1.34 Å, 1 Fe at 1.83 Å
O ×2 at 0.2118 0.1020 0.9242; neighbours 1 B at 1.40 Å, 2 Fe at 1.90–2.07 Å
O ×2 at 0.9911 0.4074 0.8156; neighbours 1 B at 1.38 Å, 2 Fe at 1.93–2.07 Å
Volume 229.9 Å³ per formula unit, formation energy -2.140 eV/atom

### LiFe4B4O12
Space group P-1 (No. 2), 42 atoms in the conventional cell
Cell: a = 5.183 Å, b = 8.893 Å, c = 9.988 Å, α = 91.30 °, β = 90.75 °, γ = 90.43 °
Li ×2 at 0.9328 0.5797 0.3445; neighbours 4 O at 1.90–2.06 Å
Fe ×2 at 0.9188 0.9125 0.8688; neighbours 5 O at 1.84–2.05 Å
Fe ×2 at 0.9373 0.2463 0.3748; neighbours 5 O at 1.96–2.13 Å
Fe ×2 at 0.4282 0.4077 0.8774; neighbours 5 O at 1.86–2.09 Å
Fe ×2 at 0.4173 0.7552 0.3812; neighbours 5 O at 1.82–2.08 Å
B ×2 at 0.9186 0.2450 0.8708; neighbours 3 O at 1.35–1.39 Å
B ×2 at 0.9116 0.9124 0.3727; neighbours 3 O at 1.34–1.40 Å
B ×2 at 0.4110 0.7487 0.8711; neighbours 3 O at 1.33–1.41 Å
B ×2 at 0.4261 0.4251 0.3794; neighbours 3 O at 1.35–1.41 Å
O ×2 at 0.8429 0.2489 0.1721; neighbours 1 B at 1.38 Å, 2 Fe at 1.94–2.08 Å
O ×2 at 0.8343 0.5776 0.6174; neighbours 1 B at 1.35 Å, 1 Li at 1.90 Å, 1 Fe at 1.96 Å
O ×2 at 0.9585 0.9646 0.6733; neighbours 1 B at 1.37 Å, 2 Fe at 2.01–2.03 Å
O ×2 at 0.0025 0.8830 0.0676; neighbours 1 B at 1.37 Å, 2 Fe at 1.95–2.05 Å
O ×2 at 0.9190 0.6388 0.1527; neighbours 1 B at 1.35 Å, 1 Fe at 1.86 Å, 1 Li at 2.00 Å
O ×2 at 0.9461 0.2118 0.5851; neighbours 1 B at 1.40 Å, 2 Fe at 1.94–2.13 Å, 1 Li at 2.06 Å
O ×2 at 0.3343 0.7467 0.1769; neighbours 1 B at 1.39 Å, 2 Fe at 1.92–2.08 Å
O ×2 at 0.3472 0.0929 0.6221; neighbours 1 B at 1.34 Å, 1 Fe at 1.82 Å
O ×2 at 0.4433 0.4496 0.6726; neighbours 1 B at 1.41 Å, 1 Li at 1.97 Å, 2 Fe at 2.03–2.09 Å
O ×2 at 0.5036 0.3852 0.0709; neighbours 1 B at 1.41 Å, 2 Fe at 1.93–1.98 Å
O ×2 at 0.4267 0.1356 0.1398; neighbours 1 B at 1.33 Å, 1 Fe at 1.84 Å
O ×2 at 0.4219 0.6866 0.5698; neighbours 1 B at 1.37 Å, 2 Fe at 1.99–2.04 Å
Volume 230.1 Å³ per formula unit, formation energy -2.139 eV/atom

### Li5Fe8B8O24
Space group P1 (No. 1), 45 atoms in the conventional cell
Cell: a = 5.147 Å, b = 8.958 Å, c = 9.945 Å, α = 89.30 °, β = 89.80 °, γ = 89.79 °
Li ×1 at 0.6705 0.9931 0.8829; neighbours 5 O at 1.91–2.47 Å
Li ×1 at 0.3583 0.0209 0.1597; neighbours 4 O at 1.91–2.02 Å
Li ×1 at 0.1413 0.5222 0.3290; neighbours 4 O at 1.89–2.01 Å
Li ×1 at 0.1597 0.4873 0.8313; neighbours 4 O at 1.86–2.02 Å
Li ×1 at 0.3486 0.9841 0.6518; neighbours 4 O at 1.90–2.03 Å
Fe ×1 at 0.8479 0.8235 0.1205; neighbours 5 O at 1.89–2.11 Å
Fe ×1 at 0.1602 0.8523 0.3740; neighbours 5 O at 1.94–2.26 Å
Fe ×1 at 0.6722 0.6541 0.8630; neighbours 5 O at 1.93–2.15 Å
Fe ×1 at 0.3438 0.6539 0.6119; neighbours 5 O at 1.94–2.23 Å
Fe ×1 at 0.6545 0.3278 0.3644; neighbours 5 O at 1.87–2.06 Å
Fe ×1 at 0.8433 0.1712 0.6227; neighbours 5 O at 1.87–2.07 Å
Fe ×1 at 0.3352 0.3542 0.1136; neighbours 5 O at 1.93–2.23 Å
Fe ×1 at 0.1643 0.1550 0.8779; neighbours 5 O at 1.96–2.19 Å
B ×1 at 0.8425 0.8400 0.6224; neighbours 3 O at 1.36–1.39 Å
B ×1 at 0.6564 0.6587 0.3616; neighbours 3 O at 1.37–1.39 Å
B ×1 at 0.1728 0.8236 0.8660; neighbours 3 O at 1.37–1.39 Å
B ×1 at 0.3380 0.6830 0.1192; neighbours 3 O at 1.35–1.40 Å
B ×1 at 0.6653 0.3308 0.8691; neighbours 3 O at 1.34–1.41 Å
B ×1 at 0.3316 0.3217 0.6220; neighbours 3 O at 1.33–1.40 Å
B ×1 at 0.8374 0.1553 0.1203; neighbours 3 O at 1.38 Å
B ×1 at 0.1681 0.1829 0.3682; neighbours 3 O at 1.34–1.39 Å
O ×1 at 0.7170 0.9762 0.6359; neighbours 1 B at 1.39 Å, 1 Fe at 1.87 Å, 2 Li at 1.90–2.47 Å
O ×1 at 0.9174 0.8285 0.9115; neighbours 1 B at 1.39 Å, 1 Li at 1.96 Å, 2 Fe at 2.07–2.11 Å
O ×1 at 0.3103 0.9548 0.8536; neighbours 1 B at 1.38 Å, 2 Li at 1.91–2.03 Å, 1 Fe at 1.96 Å
O ×1 at 0.7971 0.7825 0.3174; neighbours 1 B at 1.39 Å, 2 Fe at 2.00–2.05 Å
O ×1 at 0.7089 0.7137 0.6538; neighbours 1 B at 1.36 Å, 2 Fe at 2.00–2.15 Å
O ×1 at 0.2194 0.8194 0.1509; neighbours 1 B at 1.40 Å, 2 Fe at 1.94–2.26 Å, 1 Li at 1.95 Å
O ×1 at 0.1013 0.8390 0.5825; neighbours 1 B at 1.39 Å, 1 Li at 1.96 Å, 2 Fe at 2.09 Å
O ×1 at 0.5885 0.6858 0.0710; neighbours 1 B at 1.37 Å, 2 Fe at 1.89–2.13 Å
O ×1 at 0.7793 0.5231 0.3631; neighbours 1 B at 1.37 Å, 1 Fe at 1.87 Å, 1 Li at 1.89 Å
O ×1 at 0.3988 0.6705 0.3993; neighbours 1 B at 1.38 Å, 1 Li at 2.01 Å, 2 Fe at 2.05–2.14 Å
O ×1 at 0.2828 0.6900 0.8316; neighbours 1 B at 1.37 Å, 1 Li at 1.92 Å, 2 Fe at 2.05–2.23 Å
O ×1 at 0.8120 0.4542 0.8711; neighbours 1 B at 1.34 Å, 1 Li at 1.86 Å, 1 Fe at 1.93 Å
O ×1 at 0.2056 0.5547 0.1370; neighbours 1 B at 1.35 Å, 1 Fe at 1.93 Å, 1 Li at 1.96 Å
O ×1 at 0.6952 0.2723 0.1714; neighbours 1 B at 1.38 Å, 2 Fe at 2.00–2.07 Å
O ×1 at 0.5782 0.3085 0.5668; neighbours 1 B at 1.39 Å, 2 Fe at 1.91–2.06 Å
O ×1 at 0.2138 0.4528 0.6396; neighbours 1 B at 1.33 Å, 1 Fe at 1.94 Å, 1 Li at 1.95 Å
O ×1 at 0.4051 0.3315 0.9065; neighbours 1 B at 1.39 Å, 1 Li at 2.02 Å, 2 Fe at 2.04–2.10 Å
O ×1 at 0.9203 0.1869 0.4232; neighbours 1 B at 1.39 Å, 2 Fe at 1.95–2.02 Å
O ×1 at 0.7766 0.1953 0.8271; neighbours 1 B at 1.41 Å, 1 Li at 1.97 Å, 2 Fe at 2.07 Å
O ×1 at 0.2806 0.3193 0.3339; neighbours 1 B at 1.39 Å, 2 Fe at 1.95–2.23 Å, 1 Li at 1.95 Å
O ×1 at 0.2104 0.1878 0.6602; neighbours 1 B at 1.40 Å, 2 Fe at 1.93–2.19 Å, 1 Li at 1.96 Å
O ×1 at 0.7104 0.0220 0.0988; neighbours 1 B at 1.38 Å, 2 Li at 1.91–2.18 Å, 1 Fe at 1.92 Å
O ×1 at 0.0968 0.1690 0.0870; neighbours 1 B at 1.38 Å, 1 Li at 2.02 Å, 2 Fe at 2.09–2.11 Å
O ×1 at 0.2949 0.0533 0.3492; neighbours 1 B at 1.34 Å, 1 Li at 1.94 Å, 1 Fe at 1.94 Å
Volume 458.5 Å³ per formula unit, formation energy -2.204 eV/atom

### Li5Fe8B8O24
Space group P1 (No. 1), 45 atoms in the conventional cell
Cell: a = 5.167 Å, b = 8.963 Å, c = 9.828 Å, α = 89.27 °, β = 88.60 °, γ = 89.56 °
Li ×1 at 0.1456 0.1755 0.6629; neighbours 4 O at 1.88–2.00 Å
Li ×1 at 0.1893 0.1623 0.1553; neighbours 4 O at 1.88–2.11 Å
Li ×1 at 0.3313 0.3305 0.3905; neighbours 5 O at 1.94–2.38 Å
Li ×1 at 0.6742 0.6673 0.1062; neighbours 4 O at 1.87–2.04 Å
Li ×1 at 0.8171 0.8316 0.4152; neighbours 4 O at 1.92–2.04 Å
Fe ×1 at 0.1487 0.8338 0.6395; neighbours 5 O at 1.93–2.25 Å
Fe ×1 at 0.1870 0.4930 0.1258; neighbours 5 O at 1.93–2.20 Å
Fe ×1 at 0.3311 0.9942 0.8794; neighbours 5 O at 1.89–2.09 Å
Fe ×1 at 0.3306 0.6646 0.3796; neighbours 5 O at 1.90–2.07 Å
Fe ×1 at 0.6417 0.3491 0.6361; neighbours 5 O at 1.95–2.20 Å
Fe ×1 at 0.6876 0.9934 0.1271; neighbours 5 O at 1.93–2.19 Å
Fe ×1 at 0.8371 0.1628 0.3852; neighbours 5 O at 1.95–2.20 Å
Fe ×1 at 0.8351 0.4982 0.8763; neighbours 5 O at 1.88–2.14 Å
B ×1 at 0.1514 0.4976 0.6206; neighbours 3 O at 1.37 Å
B ×1 at 0.1706 0.8293 0.1323; neighbours 3 O at 1.35–1.40 Å
B ×1 at 0.3389 0.9958 0.3763; neighbours 3 O at 1.36–1.39 Å
B ×1 at 0.3413 0.6642 0.8856; neighbours 3 O at 1.36–1.38 Å
B ×1 at 0.6621 0.0062 0.6287; neighbours 3 O at 1.35–1.40 Å
B ×1 at 0.6804 0.3286 0.1344; neighbours 3 O at 1.37–1.39 Å
B ×1 at 0.8266 0.5031 0.3765; neighbours 3 O at 1.37–1.40 Å
B ×1 at 0.8248 0.1667 0.8774; neighbours 3 O at 1.36 Å
O ×1 at 0.0926 0.5001 0.3452; neighbours 1 B at 1.40 Å, 2 Fe at 1.96–2.20 Å, 1 Li at 2.00 Å
O ×1 at 0.0866 0.1504 0.8619; neighbours 1 B at 1.36 Å, 1 Fe at 1.89 Å, 1 Li at 1.98 Å
O ×1 at 0.2255 0.7953 0.8434; neighbours 1 B at 1.38 Å, 2 Fe at 1.91–2.08 Å
O ×1 at 0.2063 0.8658 0.4129; neighbours 1 B at 1.39 Å, 2 Fe at 1.94–2.25 Å, 1 Li at 2.04 Å
O ×1 at 0.2098 0.1288 0.3675; neighbours 1 B at 1.36 Å, 2 Li at 1.94–2.11 Å, 1 Fe at 1.95 Å
O ×1 at 0.1864 0.5437 0.9187; neighbours 1 B at 1.38 Å, 2 Fe at 1.92–2.08 Å
O ×1 at 0.2720 0.3624 0.6028; neighbours 1 B at 1.37 Å, 2 Li at 1.88–2.12 Å, 1 Fe at 1.95 Å
O ×1 at 0.2950 0.9603 0.0895; neighbours 1 B at 1.40 Å, 1 Li at 2.00 Å, 2 Fe at 2.09 Å
O ×1 at 0.2708 0.6278 0.5773; neighbours 1 B at 1.38 Å, 2 Fe at 1.98–2.04 Å
O ×1 at 0.3219 0.7069 0.1720; neighbours 1 B at 1.40 Å, 1 Li at 1.95 Å, 2 Fe at 2.07–2.10 Å
O ×1 at 0.4174 0.3255 0.1516; neighbours 1 B at 1.37 Å, 2 Li at 1.88–2.38 Å, 1 Fe at 1.93 Å
O ×1 at 0.4006 0.0122 0.6706; neighbours 1 B at 1.40 Å, 1 Li at 1.96 Å, 2 Fe at 2.08–2.10 Å
O ×1 at 0.5993 0.9884 0.3459; neighbours 1 B at 1.37 Å, 1 Li at 1.92 Å, 2 Fe at 2.04–2.19 Å
O ×1 at 0.6007 0.6563 0.9037; neighbours 1 B at 1.36 Å, 1 Fe at 1.88 Å, 1 Li at 2.04 Å
O ×1 at 0.7058 0.3012 0.8482; neighbours 1 B at 1.38 Å, 2 Fe at 1.92–2.16 Å
O ×1 at 0.7026 0.3744 0.4147; neighbours 1 B at 1.37 Å, 1 Li at 1.98 Å, 2 Fe at 2.04–2.20 Å
O ×1 at 0.6947 0.6358 0.3678; neighbours 1 B at 1.37 Å, 1 Fe at 1.90 Å, 1 Li at 1.94 Å
O ×1 at 0.6755 0.0478 0.9205; neighbours 1 B at 1.38 Å, 2 Fe at 1.90–2.09 Å
O ×1 at 0.8043 0.4589 0.0917; neighbours 1 B at 1.39 Å, 1 Li at 1.99 Å, 2 Fe at 2.04–2.14 Å
O ×1 at 0.7867 0.8743 0.6116; neighbours 1 B at 1.35 Å, 1 Fe at 1.93 Å, 1 Li at 1.98 Å
O ×1 at 0.7878 0.1399 0.5993; neighbours 1 B at 1.39 Å, 1 Li at 2.00 Å, 2 Fe at 2.05–2.12 Å
O ×1 at 0.8259 0.2028 0.1639; neighbours 1 B at 1.38 Å, 1 Li at 1.91 Å, 2 Fe at 2.05–2.20 Å
O ×1 at 0.9108 0.8199 0.1374; neighbours 1 B at 1.35 Å, 1 Li at 1.87 Å, 1 Fe at 1.93 Å
O ×1 at 0.9051 0.5059 0.6768; neighbours 1 B at 1.38 Å, 2 Fe at 1.99–2.01 Å
Volume 454.9 Å³ per formula unit, formation energy -2.202 eV/atom

### LiFe4B4O12
Space group P1 (No. 1), 42 atoms in the conventional cell
Cell: a = 5.217 Å, b = 8.868 Å, c = 11.111 Å, α = 113.37 °, β = 103.17 °, γ = 90.41 °
Li ×1 at 0.8322 0.1918 0.3601; neighbours 4 O at 1.91–2.20 Å
Li ×1 at 0.3983 0.0391 0.0963; neighbours 4 O at 1.92–2.15 Å
Fe ×1 at 0.5995 0.5955 0.8639; neighbours 5 O at 1.83–2.09 Å
Fe ×1 at 0.9041 0.8940 0.1158; neighbours 5 O at 1.97–2.18 Å
Fe ×1 at 0.1506 0.4740 0.6155; neighbours 5 O at 1.86–2.09 Å
Fe ×1 at 0.3414 0.0110 0.3743; neighbours 5 O at 1.89–2.03 Å
Fe ×1 at 0.6464 0.9757 0.6292; neighbours 5 O at 1.82–2.07 Å
Fe ×1 at 0.8580 0.5376 0.3674; neighbours 5 O at 1.86–2.11 Å
Fe ×1 at 0.0920 0.1024 0.8757; neighbours 5 O at 1.88–2.10 Å
Fe ×1 at 0.4075 0.4048 0.1310; neighbours 5 O at 1.83–2.04 Å
B ×1 at 0.3527 0.3450 0.3678; neighbours 3 O at 1.37–1.39 Å
B ×1 at 0.1125 0.7667 0.8695; neighbours 3 O at 1.36–1.38 Å
B ×1 at 0.8601 0.8690 0.3768; neighbours 3 O at 1.32–1.40 Å
B ×1 at 0.5962 0.2646 0.8755; neighbours 3 O at 1.33–1.40 Å
B ×1 at 0.1369 0.1417 0.6226; neighbours 3 O at 1.34–1.39 Å
B ×1 at 0.3998 0.7306 0.1209; neighbours 3 O at 1.34–1.41 Å
B ×1 at 0.6506 0.6354 0.6175; neighbours 3 O at 1.34–1.39 Å
B ×1 at 0.8912 0.2352 0.1274; neighbours 3 O at 1.36–1.40 Å
O ×1 at 0.8848 0.7607 0.9097; neighbours 1 B at 1.37 Å, 2 Fe at 1.91–2.10 Å
O ×1 at 0.5334 0.5251 0.6550; neighbours 1 B at 1.39 Å, 2 Fe at 1.95–2.09 Å
O ×1 at 0.7697 0.1078 0.1397; neighbours 1 B at 1.36 Å, 2 Li at 1.92–2.20 Å, 1 Fe at 1.97 Å
O ×1 at 0.4653 0.2051 0.3646; neighbours 1 B at 1.37 Å, 1 Fe at 1.89 Å, 1 Li at 1.93 Å
O ×1 at 0.1174 0.3780 0.4071; neighbours 1 B at 1.39 Å, 1 Li at 2.03 Å, 2 Fe at 2.07–2.09 Å
O ×1 at 0.2216 0.6216 0.8124; neighbours 1 B at 1.38 Å, 2 Fe at 1.97–2.00 Å
O ×1 at 0.6882 0.3936 0.8588; neighbours 1 B at 1.33 Å, 1 Fe at 1.83 Å
O ×1 at 0.9566 0.9816 0.3335; neighbours 1 B at 1.40 Å, 1 Li at 1.91 Å, 2 Fe at 1.95–2.18 Å
O ×1 at 0.3028 0.8851 0.1732; neighbours 1 B at 1.41 Å, 1 Li at 1.99 Å, 2 Fe at 2.02–2.04 Å
O ×1 at 0.3569 0.0875 0.5742; neighbours 1 B at 1.39 Å, 2 Fe at 1.93–2.03 Å
O ×1 at 0.0279 0.2723 0.6085; neighbours 1 B at 1.34 Å, 1 Fe at 1.86 Å
O ×1 at 0.5968 0.7232 0.0563; neighbours 1 B at 1.37 Å, 2 Fe at 1.99 Å
O ×1 at 0.3785 0.2698 0.9298; neighbours 1 B at 1.39 Å, 2 Fe at 1.91–2.04 Å
O ×1 at 0.6415 0.9089 0.4309; neighbours 1 B at 1.39 Å, 2 Fe at 1.92–2.04 Å
O ×1 at 0.7104 0.1163 0.8356; neighbours 1 B at 1.40 Å, 2 Fe at 1.95–2.07 Å
O ×1 at 0.0286 0.0495 0.6790; neighbours 1 B at 1.39 Å, 2 Fe at 1.98 Å
O ×1 at 0.2984 0.6019 0.1355; neighbours 1 B at 1.34 Å, 1 Fe at 1.83 Å
O ×1 at 0.7884 0.3845 0.1594; neighbours 1 B at 1.38 Å, 2 Fe at 1.96–2.11 Å
O ×1 at 0.8730 0.5944 0.5686; neighbours 1 B at 1.38 Å, 2 Fe at 1.90–2.07 Å
O ×1 at 0.5506 0.7786 0.6302; neighbours 1 B at 1.34 Å, 1 Fe at 1.82 Å
O ×1 at 0.9812 0.7360 0.3683; neighbours 1 B at 1.32 Å, 1 Fe at 1.86 Å
O ×1 at 0.2333 0.9174 0.8958; neighbours 1 B at 1.36 Å, 1 Fe at 1.88 Å, 1 Li at 2.02 Å
O ×1 at 0.4707 0.4497 0.3274; neighbours 1 B at 1.38 Å, 2 Fe at 2.00–2.04 Å
O ×1 at 0.1274 0.2177 0.0851; neighbours 1 B at 1.40 Å, 2 Fe at 2.03–2.10 Å, 1 Li at 2.15 Å
Volume 228.3 Å³ per formula unit, formation energy -2.134 eV/atom